Crystal structures of KCa4H16Si8O28F (computed, ±7 meV/atom)

A) P1, 604.8 Å³ per formula unit, energy above the lowest 401 meV/atom; a = 9.672 Å, b = 10.566 Å, c = 11.870 Å, α = 87.4 °, β = 86.7 °, γ = 88.6 °
   K: 8 to 11 O at 2.60–3.55 Å, 0 to 2 H at 2.62–2.66 Å
   Ca: 5 to 8 O at 2.25–3.14 Å, 0 to 1 F at 2.17–2.27 Å, 0 to 2 H at 2.44–2.57 Å
   Si: 4 O at 1.57–1.71 Å
   H: 0 to 1 O at 0.97–1.03 Å, 0 to 1 H at 0.74 Å, 0 to 1 Ca at 2.44–2.57 Å, 0 to 1 K at 2.62–2.66 Å, 0 to 1 F at 0.98 Å
   O: 0 to 2 Si at 1.57–1.71 Å, 0 to 3 Ca at 2.25–3.14 Å, 0 to 1 K at 2.60–3.55 Å, 0 to 1 H at 0.97–1.03 Å, 0 to 1 O at 1.45–1.50 Å
   F: 0 to 2 Ca at 2.17–2.27 Å, 0 to 1 H at 0.98 Å
B) P4/mnc, 623.3 Å³ per formula unit, energy above the lowest 0 meV/atom; a = 8.901 Å, c = 15.732 Å
   K: 8 O at 2.92 Å
   Ca: 6 O at 2.38–2.48 Å, 1 F at 2.40 Å
   Si: 4 O at 1.59–1.63 Å
   H: 1 O at 0.97–0.99 Å
   O: 0 to 2 Si at 1.59–1.63 Å, 0 to 2 Ca at 2.38–2.48 Å, 0 to 2 H at 0.97–0.99 Å, 0 to 1 K at 2.92 Å
   F: 4 Ca at 2.40 Å
C) P1, 610.6 Å³ per formula unit, energy above the lowest 400 meV/atom; a = 9.487 Å, b = 10.824 Å, c = 11.920 Å, α = 93.5 °, β = 90.7 °, γ = 91.5 °
   K: 8 to 9 O at 2.57–3.37 Å, 1 to 2 H at 2.64–2.90 Å
   Ca: 0 to 1 F at 2.15–2.35 Å, 5 to 8 O at 2.16–3.15 Å, 0 to 4 H at 2.40–2.57 Å
   Si: 4 O at 1.55–1.87 Å, 0 to 1 F at 1.65 Å
   H: 0 to 1 O at 0.97–1.02 Å, 0 to 1 H at 0.74 Å, 0 to 1 K at 2.64–2.90 Å, 0 to 1 Ca at 2.40–2.57 Å
   O: 0 to 2 Si at 1.55–1.87 Å, 0 to 2 Ca at 2.16–3.15 Å, 0 to 1 K at 2.57–3.37 Å, 0 to 1 H at 0.97–1.02 Å, 0 to 1 O at 1.44–1.51 Å
   F: 0 to 1 Si at 1.65 Å, 1 to 2 Ca at 2.15–2.35 Å
D) P1, 617.4 Å³ per formula unit, energy above the lowest 407 meV/atom; a = 9.666 Å, b = 10.748 Å, c = 11.981 Å, α = 87.3 °, β = 83.4 °, γ = 88.7 °
   K: 9 to 10 O at 2.49–3.51 Å
   Ca: 5 to 7 O at 2.19–3.07 Å, 0 to 2 H at 2.32–2.57 Å, 0 to 1 F at 2.24–2.29 Å
   Si: 4 O at 1.55–1.70 Å
   H: 0 to 1 O at 0.97–1.05 Å, 0 to 1 Ca at 2.32–2.57 Å, 0 to 1 H at 0.74 Å, 0 to 1 F at 0.93 Å
   O: 0 to 2 Si at 1.55–1.70 Å, 0 to 2 Ca at 2.19–3.07 Å, 0 to 1 K at 2.49–3.51 Å, 0 to 1 H at 0.97–1.05 Å, 0 to 1 O at 1.45–1.50 Å
   F: 0 to 1 H at 0.93 Å, 0 to 2 Ca at 2.24–2.29 Å

---

Crystal structures of KCaBr3 (±3 kJ/mol)

a) Pnma, 162.2 Å³ per formula unit, energy above the lowest 3.4 kJ/mol
   K: 8 Br at 3.24–3.83 Å
   Ca: 6 Br at 2.86–2.88 Å
   Br: 2 Ca at 2.87 Å, 3 K at 3.26–3.83 Å
   Br: 2 Ca at 2.86 Å, 2 K at 3.24–3.26 Å

b) Cm, 180.3 Å³ per formula unit, energy above the lowest 36.6 kJ/mol
   K: 7 Br at 3.43–4.05 Å
   Ca: 6 Br at 2.81–2.87 Å
   Br: 2 Ca at 2.82 Å, 2 K at 3.43–3.52 Å
   Br: 2 Ca at 2.81–2.87 Å, 3 K at 3.82–4.05 Å

c) Cmcm, 156.8 Å³ per formula unit, energy above the lowest 0.0 kJ/mol
   K: 8 Br at 3.22–3.62 Å
   Ca: 6 Br at 2.84–2.90 Å
   Br: 2 Ca at 2.90 Å, 3 K at 3.37–3.62 Å
   Br: 2 Ca at 2.84 Å, 2 K at 3.22 Å

---

Crystal structures of KCaCeBiO6 (±6 kJ/mol)

A) F-43m, 152.1 Å³ per formula unit, energy above the lowest 108.5 kJ/mol; a = 8.474 Å
   K: 12 O at 3.00 Å
   Ca: 12 O at 3.00 Å
   Ce: 6 O at 2.18 Å
   Bi: 6 O at 2.06 Å
   O: 1 Bi at 2.06 Å, 1 Ce at 2.18 Å, 2 K at 3.00 Å, 2 Ca at 3.00 Å
B) P4_2nm, 145.1 Å³ per formula unit, energy above the lowest 0.0 kJ/mol; a = 8.397 Å, c = 8.230 Å
   K: 12 O at 2.67–3.32 Å
   Ca: 8 O at 2.37–2.76 Å
   Ce: 6 O at 2.19–2.26 Å
   Bi: 6 O at 2.07–2.10 Å
   O: 1 Bi at 2.07–2.10 Å, 1 Ce at 2.19–2.26 Å, 1 to 2 Ca at 2.37–2.76 Å, 2 K at 2.67–3.32 Å

---

Crystal structures of KCaEuWO6 (±7 meV/atom)

a) F-43m, 136.3 Å³ per formula unit, relative energy 211 meV/atom; a = 8.170 Å
   K: 12 O at 2.89 Å
   Ca: 6 O at 2.19 Å
   Eu: 12 O at 2.89 Å
   W: 6 O at 1.90 Å
   O: 1 W at 1.90 Å, 1 Ca at 2.19 Å, 2 Eu at 2.89 Å, 2 K at 2.89 Å

b) F-43m, 142.9 Å³ per formula unit, relative energy 99 meV/atom; a = 8.298 Å
   K: 12 O at 2.94 Å
   Ca: 12 O at 2.94 Å
   Eu: 6 O at 2.24 Å
   W: 6 O at 1.91 Å
   O: 1 W at 1.91 Å, 1 Eu at 2.24 Å, 2 Ca at 2.94 Å, 2 K at 2.94 Å

c) P4_2, 136.7 Å³ per formula unit, relative energy 0 meV/atom; a = 8.193 Å, c = 8.144 Å
   K: 12 O at 2.58–3.53 Å
   Ca: 8 O at 2.33–2.91 Å
   Eu: 6 O at 2.22–2.38 Å
   W: 6 O at 1.88–2.01 Å
   O: 1 W at 1.88–2.01 Å, 1 Eu at 2.22–2.38 Å, 1 to 2 Ca at 2.33–2.91 Å, 2 K at 2.58–3.53 Å

---

Crystal structures of KCaH16AsO12 (±5 kcal/mol)

a) Amm2, 290.8 Å³ per formula unit, energy above the lowest 0.0 kcal/mol; a = 7.067 Å, b = 7.065 Å, c = 11.649 Å
   K: 8 O at 2.73–2.90 Å
   Ca: 8 O at 2.45–2.48 Å
   As: 4 O at 1.69 Å
   H: 1 O at 0.98 Å
   O: 0 to 1 As at 1.69 Å, 0 to 2 H at 0.98 Å, 0 to 1 Ca at 2.45–2.48 Å, 0 to 1 K at 2.73–2.90 Å

b) P1, 329.3 Å³ per formula unit, energy above the lowest 323.8 kcal/mol; a = 6.675 Å, b = 7.372 Å, c = 7.494 Å, α = 82.7 °, β = 65.1 °, γ = 80.7 °
   K: 7 O at 2.67–3.06 Å, 2 H at 2.86–2.88 Å
   Ca: 7 O at 2.25–2.51 Å
   As: 2 O at 1.67 Å
   H: 0 to 1 H at 0.74 Å, 0 to 1 K at 2.86–2.88 Å, 0 to 1 O at 0.97–1.01 Å
   O: 0 to 2 H at 0.97–1.01 Å, 0 to 1 K at 2.67–3.06 Å, 0 to 1 As at 1.67 Å, 0 to 1 O at 1.45–1.50 Å, 0 to 1 Ca at 2.25–2.51 Å

---

Crystal structures of KCaMg14 (±10 kJ/mol)

1) Amm2, 408.1 Å³ per formula unit, relative energy 17.0 kJ/mol
   K: 2 Ca at 3.28 Å, 10 Mg at 3.34–3.47 Å
   Ca: 2 K at 3.28 Å, 10 Mg at 3.31–3.44 Å
   Mg: 8 to 12 Mg at 3.12–3.45 Å, 0 to 2 Ca at 3.31–3.44 Å, 0 to 2 K at 3.34–3.47 Å

2) P-6m2, 409.4 Å³ per formula unit, relative energy 0.0 kJ/mol
   K: 12 Mg at 3.35 Å
   Ca: 12 Mg at 3.29–3.35 Å
   Mg: 10 to 12 Mg at 3.19–3.51 Å, 0 to 2 Ca at 3.29–3.35 Å, 0 to 2 K at 3.35 Å